Crystal structures (calculated, ±0.7 kcal/mol per atom)

AgCrTiS4
Space group Pmmn (No. 59), 28 atoms in the conventional cell, origin choice 2
Cell: a = 6.858 Å, b = 13.083 Å, c = 5.917 Å
Ti ×4 at 0.0000 0.0000 0.5000; neighbours 6 S at 2.42 Å
Cr ×4 at 0.7500 0.9991 0.0005; neighbours 6 S at 2.39–2.42 Å
Ag ×2 at 0.7500 0.7500 0.3361; neighbours 6 S at 2.73 Å
Ag ×2 at 0.7500 0.2500 0.0105; neighbours 6 S at 2.69–2.76 Å
S ×8 at 0.0017 0.1057 0.8361; neighbours 2 Cr at 2.39–2.42 Å, 1 Ti at 2.42 Å, 2 Ag at 2.74–2.76 Å
S ×4 at 0.7500 0.8939 0.6692; neighbours 1 Cr at 2.40 Å, 2 Ti at 2.42 Å, 1 Ag at 2.73 Å
S ×4 at 0.7500 0.1063 0.3344; neighbours 2 Ti at 2.42 Å, 1 Cr at 2.42 Å, 1 Ag at 2.69 Å
Volume 132.7 Å³ per formula unit, formation energy -153 kcal/mol

---

Ca2Fe3SbP6O24
Space group R3 (No. 146), 108 atoms in the conventional cell
Cell: a = 8.535 Å, c = 21.761 Å
Ca ×3 at 0.0000 0.0000 0.9953; neighbours 6 O at 2.32–2.44 Å
Ca ×3 at 0.6667 0.3333 0.8335; neighbours 6 O at 2.35–2.37 Å
Fe ×3 at 0.6667 0.3333 0.6874; neighbours 6 O at 1.92–2.04 Å
Fe ×3 at 0.6667 0.3333 0.9807; neighbours 6 O at 1.95–2.05 Å
Fe ×3 at 0.0000 0.0000 0.8523; neighbours 6 O at 1.92–2.05 Å
Sb ×3 at 0.3333 0.6667 0.8130; neighbours 6 O at 1.92–1.98 Å
P ×9 at 0.9994 0.2898 0.7506; neighbours 4 O at 1.51–1.59 Å
P ×9 at 0.6247 0.9601 0.9180; neighbours 4 O at 1.50–1.57 Å
O ×9 at 0.3218 0.4698 0.9742; neighbours 1 P at 1.50 Å, 1 Fe at 1.92 Å
O ×9 at 0.1745 0.4852 0.7518; neighbours 1 P at 1.59 Å, 1 Sb at 1.98 Å, 1 Ca at 2.44 Å
O ×9 at 0.9921 0.1920 0.8090; neighbours 1 P at 1.51 Å, 1 Fe at 1.92 Å
O ×9 at 0.8370 0.3180 0.7498; neighbours 1 P at 1.52 Å, 1 Fe at 2.04 Å, 1 Ca at 2.37 Å
O ×9 at 0.5171 0.8703 0.8573; neighbours 1 P at 1.57 Å, 1 Sb at 1.92 Å
O ×9 at 0.8102 0.9760 0.9150; neighbours 1 P at 1.52 Å, 1 Fe at 2.05 Å, 1 Ca at 2.32 Å
O ×9 at 0.6409 0.1456 0.9167; neighbours 1 P at 1.52 Å, 1 Fe at 2.05 Å, 1 Ca at 2.35 Å
O ×9 at 0.1848 0.9765 0.6923; neighbours 1 P at 1.51 Å, 1 Fe at 1.95 Å
Volume 457.6 Å³ per formula unit, formation energy -2045 kcal/mol
Same arrangement of atoms: Mn2Fe3SbP6O24, Co2Fe3SbP6O24, Cu2Ti3VP6O24, Mn2Fe3WP6O24

---

Cs2CuBr4
Space group Pnma (No. 62), 28 atoms in the conventional cell
Cell: a = 10.050 Å, b = 7.905 Å, c = 12.694 Å
Cs ×4 at 0.6283 0.2500 0.3946; neighbours 11 Br at 3.66–4.18 Å
Cs ×4 at 0.5091 0.2500 0.8323; neighbours 9 Br at 3.56–3.99 Å
Cu ×4 at 0.7310 0.2500 0.0819; neighbours 4 Br at 2.35–2.40 Å
Br ×4 at 0.4978 0.2500 0.1223; neighbours 1 Cu at 2.40 Å, 5 Cs at 3.68–3.99 Å
Br ×4 at 0.8495 0.2500 0.9192; neighbours 1 Cu at 2.38 Å, 5 Cs at 3.57–3.97 Å
Br ×8 at 0.7938 0.5194 0.1430; neighbours 1 Cu at 2.35 Å, 5 Cs at 3.56–4.18 Å
Volume 252.1 Å³ per formula unit, formation energy -224 kcal/mol

* * *

Crystal structure (±0.05 eV/atom)

### La4CoCd
Space group F-43m (No. 216), 96 atoms in the conventional cell
Cell: a = 14.095 Å
La ×24 at 0.0000 0.0000 0.6890; neighbours 2 Cd at 3.44 Å, 2 Co at 3.58 Å, 10 La at 3.58–3.77 Å
La ×24 at 0.2500 0.7500 0.9407; neighbours 2 Co at 2.89 Å, 2 Cd at 3.61 Å, 10 La at 3.72–3.80 Å
La ×16 at 0.0971 0.0971 0.9029; neighbours 3 Co at 2.92 Å, 3 Cd at 3.58 Å, 9 La at 3.58–3.87 Å
Cd ×16 at 0.1722 0.8278 0.3278; neighbours 3 Cd at 3.10 Å, 9 La at 3.44–3.61 Å
Co ×16 at 0.1096 0.8904 0.8904; neighbours 9 La at 2.89–3.58 Å
Volume 175.0 Å³ per formula unit, formation energy -0.165 eV/atom
Same arrangement of atoms: MgY4Pd, Y4IrCd, Y4PtCd, Tb4RhCd